Relaxed crystal structures (computed, ±1.2 kcal/mol per atom)

Ba5Zn4Eu8O21
Space group I4/m (No. 87), 76 atoms in the conventional cell
Cell: a = 13.892 Å, c = 5.753 Å
Ba ×8; neighbours 10 O at 2.65–3.23 Å
Ba ×2; neighbours 10 O at 2.88–2.93 Å
Eu ×8; neighbours 7 O at 2.33–2.42 Å
Eu ×8; neighbours 7 O at 2.31–2.53 Å
Zn ×8; neighbours 5 O at 1.98–2.14 Å
O ×16; neighbours 1 Zn at 2.04 Å, 3 Eu at 2.31–2.38 Å, 2 Ba at 3.20–3.23 Å
O ×16; neighbours 1 Zn at 2.14 Å, 3 Eu at 2.34–2.42 Å, 2 Ba at 2.93 Å
O ×8; neighbours 1 Zn at 1.98 Å, 1 Eu at 2.53 Å, 4 Ba at 2.65–2.88 Å
O ×2; neighbours 4 Eu at 2.34 Å, 2 Ba at 2.88 Å
Volume 555.1 Å³ per formula unit, formation energy -2620 kcal/mol

BaEuZr2O6
Space group P4_2/mmc (No. 131), 40 atoms in the conventional cell
Cell: a = 8.306 Å, c = 8.307 Å
Ba ×2; neighbours 12 O at 2.93–2.96 Å
Ba ×2; neighbours 12 O at 2.94–2.97 Å
Eu ×2; neighbours 12 O at 2.90–2.92 Å
Eu ×2; neighbours 12 O at 2.91–2.95 Å
Zr ×8; neighbours 6 O at 2.06–2.09 Å
O ×8; neighbours 2 Zr at 2.06 Å, 3 Eu at 2.91–2.95 Å, 1 Ba at 2.96 Å
O ×8; neighbours 2 Zr at 2.09 Å, 1 Eu at 2.91 Å, 3 Ba at 2.93–2.97 Å
O ×8; neighbours 2 Zr at 2.08 Å, 2 Eu at 2.90–2.92 Å, 2 Ba at 2.95–2.97 Å
Volume 143.3 Å³ per formula unit, formation energy -839 kcal/mol

BaEuZr4O12
Space group P1 (No. 1), 18 atoms in the conventional cell
Cell: a = 5.784 Å, b = 5.951 Å, c = 7.949 Å, α = 89.53 °, β = 87.86 °, γ = 88.23 °
Ba ×1; neighbours 11 O at 2.57–3.61 Å
Eu ×1; neighbours 8 O at 2.29–2.81 Å
Zr ×1; neighbours 6 O at 2.01–2.28 Å
Zr ×1; neighbours 6 O at 2.01–2.32 Å
Zr ×1; neighbours 6 O at 2.01–2.33 Å
Zr ×1; neighbours 6 O at 2.01–2.32 Å
O ×1; neighbours 2 Zr at 2.01 Å, 1 Ba at 2.57 Å
O ×1; neighbours 2 Zr at 2.16 Å, 1 Eu at 2.44 Å, 1 Ba at 2.90 Å
O ×1; neighbours 2 Zr at 2.01 Å, 1 Eu at 2.81 Å, 1 Ba at 2.93 Å
O ×1; neighbours 2 Zr at 2.16–2.18 Å, 1 Ba at 2.67 Å
O ×1; neighbours 2 Zr at 2.28–2.32 Å, 1 Eu at 2.52 Å, 1 Ba at 2.80 Å
O ×1; neighbours 2 Zr at 2.01–2.04 Å, 1 Eu at 2.41 Å, 1 Ba at 3.61 Å
O ×1; neighbours 2 Zr at 2.03 Å, 1 Eu at 2.42 Å
O ×1; neighbours 2 Zr at 2.32 Å, 1 Eu at 2.54 Å, 1 Ba at 2.83 Å
O ×1; neighbours 2 Zr at 2.04–2.09 Å, 2 Ba at 2.77–3.19 Å
O ×1; neighbours 2 Zr at 2.05–2.08 Å, 1 Eu at 2.29 Å
O ×1; neighbours 2 Zr at 2.03–2.07 Å, 2 Ba at 2.76–3.08 Å
O ×1; neighbours 2 Zr at 2.05–2.10 Å, 1 Eu at 2.30 Å
Volume 273.3 Å³ per formula unit, formation energy -1260 kcal/mol

BaEuS2
Space group P4/mmm (No. 123), 4 atoms in the conventional cell
Cell: a = 4.364 Å, c = 6.169 Å
Ba ×1; neighbours 6 S at 3.08 Å
Eu ×1; neighbours 6 S at 3.08 Å
S ×1; neighbours 2 Ba at 3.08 Å, 4 Eu at 3.09 Å
S ×1; neighbours 2 Eu at 3.08 Å, 4 Ba at 3.09 Å
Volume 117.5 Å³ per formula unit, formation energy -223 kcal/mol

BaSrEu2
Space group Fm-3m (No. 225), 16 atoms in the conventional cell
Cell: a = 9.428 Å
Ba ×4; neighbours 8 Eu at 4.08 Å, 6 Sr at 4.71 Å
Sr ×4; neighbours 8 Eu at 4.08 Å, 6 Ba at 4.71 Å
Eu ×8; neighbours 4 Ba at 4.08 Å, 4 Sr at 4.08 Å, 6 Eu at 4.71 Å
Volume 209.5 Å³ per formula unit, formation energy 1 kcal/mol

BaF2
Space group Fm-3m (No. 225), 12 atoms in the conventional cell
Cell: a = 6.156 Å
Ba ×4; neighbours 8 F at 2.67 Å
F ×8; neighbours 4 Ba at 2.67 Å
Volume 58.3 Å³ per formula unit, formation energy -290 kcal/mol

BaF3
Space group Pmn2_1 (No. 31), 8 atoms in the conventional cell
Cell: a = 4.421 Å, b = 6.360 Å, c = 4.659 Å
Ba ×2; neighbours 10 F at 2.62–2.81 Å
F ×2; neighbours 4 Ba at 2.62–2.71 Å
F ×2; neighbours 3 Ba at 2.78–2.81 Å
F ×2; neighbours 3 Ba at 2.78–2.79 Å
Volume 65.5 Å³ per formula unit, formation energy -277 kcal/mol

BaF2
Space group P6_3/mmc (No. 194), 6 atoms in the conventional cell
Cell: a = 4.375 Å, c = 5.956 Å
Ba ×2; neighbours 11 F at 2.53–2.98 Å
F ×2; neighbours 6 Ba at 2.93 Å
F ×2; neighbours 5 Ba at 2.53–2.98 Å
Volume 49.4 Å³ per formula unit, formation energy -283 kcal/mol